## Relaxed crystal structures (computed, from a machine-learned potential, ±0.07 eV per atom)

TmThRu2
Space group Fm-3m (No. 225), 16 atoms in the conventional cell
Cell: a = 6.857 Å
Tm ×4 at 0.0000 0.0000 0.5000; neighbours 8 Ru at 2.97 Å, 6 Th at 3.43 Å
Th ×4 at 0.0000 0.5000 0.5000; neighbours 8 Ru at 2.97 Å, 6 Tm at 3.43 Å, 12 Th at 4.85 Å
Ru ×8 at 0.2500 0.7500 0.7500; neighbours 4 Tm at 2.97 Å, 4 Th at 2.97 Å, 6 Ru at 3.43 Å
Volume 80.6 Å³ per formula unit, formation energy -1.75 eV per formula unit

LiTmRh2
Space group Fm-3m (No. 225), 16 atoms in the conventional cell
Cell: a = 6.297 Å
Li ×4 at 0.0000 0.0000 0.0000; neighbours 8 Rh at 2.73 Å, 6 Tm at 3.15 Å
Tm ×4 at 0.0000 0.5000 0.0000; neighbours 8 Rh at 2.73 Å, 6 Li at 3.15 Å, 12 Tm at 4.45 Å
Rh ×8 at 0.2500 0.2500 0.7500; neighbours 4 Tm at 2.73 Å, 4 Li at 2.73 Å, 6 Rh at 3.15 Å
Volume 62.4 Å³ per formula unit, formation energy -1.91 eV per formula unit

RbCdGeAs2
Space group P-1 (No. 2), 20 atoms in the conventional cell
Cell: a = 8.213 Å, b = 8.426 Å, c = 8.713 Å, α = 71.21 °, β = 75.54 °, γ = 73.56 °
Rb ×2 at 0.4542 0.7715 0.3221; neighbours 7 As at 3.38–3.85 Å, 5 Rb at 3.67–5.14 Å, 4 Cd at 3.94–4.39 Å, 1 Ge at 4.00 Å
Rb ×2 at 0.4395 0.8039 0.8127; neighbours 7 As at 3.40–3.68 Å, 6 Rb at 3.67–5.40 Å, 3 Cd at 3.87–4.30 Å, 2 Ge at 3.95–4.01 Å
Cd ×2 at 0.9952 0.8981 0.6853; neighbours 4 As at 2.65–2.88 Å, 1 Ge at 3.08 Å, 2 Cd at 3.09–3.12 Å, 3 Rb at 3.87–4.39 Å
Cd ×2 at 0.9714 0.8259 0.1691; neighbours 3 As at 2.63–2.72 Å, 2 Cd at 3.09–3.47 Å, 4 Rb at 3.90–4.35 Å
Ge ×2 at 0.9558 0.5853 0.5990; neighbours 1 Ge at 2.44 Å, 3 As at 2.45–2.48 Å, 1 Cd at 3.08 Å
Ge ×2 at 0.1544 0.4484 0.9751; neighbours 1 Ge at 2.41 Å, 3 As at 2.44–2.47 Å, 3 Rb at 3.95–4.01 Å
As ×2 at 0.7989 0.8721 0.4667; neighbours 1 Ge at 2.45 Å, 3 Cd at 2.72–2.88 Å, 4 Rb at 3.51–3.85 Å
As ×2 at 0.7794 0.4086 0.3179; neighbours 2 Ge at 2.44–2.48 Å, 1 Cd at 2.72 Å, 3 Rb at 3.38–3.45 Å
As ×2 at 0.7672 0.8687 0.9625; neighbours 1 Ge at 2.47 Å, 2 Cd at 2.63–2.65 Å, 4 Rb at 3.51–3.67 Å
As ×2 at 0.7603 0.4435 0.8310; neighbours 2 Ge at 2.45–2.47 Å, 1 Cd at 2.68 Å, 3 Rb at 3.40–3.56 Å
Volume 134.8 Å³ per formula unit, formation energy -1.83 eV per formula unit

Li3Mn2SnO6
Space group P-1 (No. 2), 24 atoms in the conventional cell
Cell: a = 5.984 Å, b = 6.075 Å, c = 6.789 Å, α = 103.02 °, β = 101.57 °, γ = 90.17 °
Li ×1 at 0.0000 0.0000 0.5000; neighbours 6 O at 2.13–2.22 Å
Li ×1 at 0.0000 0.5000 0.5000; neighbours 6 O at 2.13–2.21 Å
Li ×2 at 0.3295 0.8043 0.8449; neighbours 5 O at 2.08–2.45 Å
Li ×2 at 0.3228 0.3312 0.8346; neighbours 6 O at 2.04–2.28 Å
Mn ×2 at 0.8482 0.8374 0.8453; neighbours 6 O at 2.12–2.24 Å
Mn ×2 at 0.8471 0.3382 0.8366; neighbours 6 O at 1.91–2.35 Å
Sn ×1 at 0.5000 0.0000 0.5000; neighbours 6 O at 2.06–2.08 Å
Sn ×1 at 0.5000 0.5000 0.5000; neighbours 6 O at 2.04–2.07 Å
O ×2 at 0.6035 0.1053 0.8191; neighbours 2 Mn at 2.00–2.21 Å, 1 Sn at 2.08 Å, 2 Li at 2.18 Å
O ×2 at 0.5995 0.5605 0.8143; neighbours 2 Mn at 2.01–2.19 Å, 1 Sn at 2.04 Å, 3 Li at 2.20–2.28 Å
O ×2 at 0.9355 0.8917 0.1724; neighbours 3 Mn at 1.91–2.13 Å, 3 Li at 2.04–2.45 Å
O ×2 at 0.9284 0.4379 0.1721; neighbours 3 Mn at 1.93–2.17 Å, 3 Li at 2.06–2.13 Å
O ×2 at 0.2730 0.7556 0.5251; neighbours 2 Sn at 2.07 Å, 3 Li at 2.08–2.22 Å, 1 Mn at 2.35 Å
O ×2 at 0.2667 0.2480 0.4990; neighbours 2 Sn at 2.06 Å, 3 Li at 2.17–2.21 Å, 1 Mn at 2.24 Å
Volume 117.6 Å³ per formula unit, formation energy -25.35 eV per formula unit

Mg14CrW
Space group Pm (No. 6), 16 atoms in the conventional cell
Cell: a = 6.213 Å, b = 9.996 Å, c = 6.224 Å, β = 119.60 °
Mg ×1 at 0.1635 0.0000 0.8296; neighbours 12 Mg at 3.09–3.25 Å
Mg ×1 at 0.6647 0.0000 0.8315; neighbours 12 Mg at 3.09–3.23 Å
Mg ×1 at 0.6685 0.5000 0.3421; neighbours 8 Mg at 2.93–3.12 Å, 2 Cr at 2.99–3.29 Å, 2 W at 3.00–3.24 Å
Mg ×1 at 0.6690 0.0000 0.3376; neighbours 12 Mg at 3.09–3.32 Å
Mg ×1 at 0.1550 0.5000 0.3170; neighbours 8 Mg at 3.01–3.12 Å, 2 Cr at 3.08–3.19 Å, 2 W at 3.13–3.15 Å
Mg ×1 at 0.1643 0.0000 0.3303; neighbours 12 Mg at 3.10–3.17 Å
Mg ×2 at 0.8398 0.2735 0.6860; neighbours 10 Mg at 2.93–3.32 Å, 1 W at 3.01 Å, 1 Cr at 3.06 Å
Mg ×2 at 0.3358 0.2605 0.6643; neighbours 1 Cr at 2.87 Å, 1 W at 2.88 Å, 10 Mg at 3.04–3.19 Å
Mg ×2 at 0.3346 0.2545 0.1587; neighbours 1 Cr at 3.01 Å, 11 Mg at 3.03–3.24 Å
Mg ×2 at 0.8241 0.2583 0.1565; neighbours 1 W at 2.97 Å, 11 Mg at 2.98–3.25 Å
Cr ×1 at 0.2183 0.5000 0.8393; neighbours 2 W at 2.54–3.67 Å, 10 Mg at 2.87–3.29 Å
W ×1 at 0.6280 0.5000 0.8414; neighbours 2 Cr at 2.54–3.67 Å, 10 Mg at 2.88–3.24 Å
Volume 336.1 Å³ per formula unit, formation energy 3.31 eV per formula unit

K3Be
Space group Fm-3m (No. 225), 16 atoms in the conventional cell
Cell: a = 8.930 Å
K ×8 at 0.2500 0.7500 0.2500; neighbours 10 K at 3.87–4.46 Å
K ×4 at 0.0000 0.0000 0.0000; neighbours 8 K at 3.87 Å
Be ×4 at 0.0000 0.5000 0.0000
Volume 178.0 Å³ per formula unit, formation energy 2.45 eV per formula unit

Tb4Si7
Space group C2/m (No. 12), 44 atoms in the conventional cell
Cell: a = 8.123 Å, b = 7.885 Å, c = 13.526 Å, β = 90.73 °
Tb ×8 at 0.3688 0.2518 0.1270; neighbours 9 Si at 2.91–3.22 Å, 8 Tb at 3.85–4.07 Å
Tb ×4 at 0.1264 0.0000 0.6277; neighbours 12 Si at 2.99–3.32 Å, 8 Tb at 3.85–4.07 Å
Tb ×4 at 0.6278 0.0000 0.6273; neighbours 12 Si at 3.01–3.33 Å, 8 Tb at 3.87–4.07 Å
Si ×8 at 0.3777 0.2383 0.7130; neighbours 3 Si at 2.32–2.39 Å, 6 Tb at 2.97–3.12 Å
Si ×4 at 0.1182 0.0000 0.2055; neighbours 3 Si at 2.33 Å, 6 Tb at 3.00–3.04 Å
Si ×4 at 0.6186 0.0000 0.1781; neighbours 2 Si at 2.39 Å, 6 Tb at 2.91–3.33 Å
Si ×8 at 0.3759 0.2512 0.5416; neighbours 3 Si at 2.32 Å, 6 Tb at 3.02–3.07 Å
Si ×4 at 0.1405 0.0000 0.0336; neighbours 2 Si at 2.33–2.45 Å, 6 Tb at 2.92–3.22 Å
Volume 216.5 Å³ per formula unit, formation energy -7.12 eV per formula unit

Li2Ni3TeO8
Space group Cmc2_1 (No. 36), 56 atoms in the conventional cell
Cell: a = 5.772 Å, b = 9.975 Å, c = 9.436 Å
Li ×4 at 0.0000 0.6741 0.0901; neighbours 4 O at 1.91–1.96 Å
Li ×4 at 0.0000 0.0050 0.0129; neighbours 4 O at 1.79–1.96 Å
Ni ×8 at 0.7549 0.5851 0.7877; neighbours 6 O at 1.83–2.11 Å
Ni ×4 at 0.0000 0.8307 0.7854; neighbours 6 O at 1.95–2.09 Å
Te ×4 at 0.0000 0.6564 0.5166; neighbours 6 O at 1.91–1.96 Å
O ×8 at 0.7531 0.5761 0.4090; neighbours 1 Te at 1.92 Å, 1 Li at 1.94 Å, 2 Ni at 1.97–2.09 Å
O ×8 at 0.7729 0.7312 0.6498; neighbours 1 Li at 1.92 Å, 2 Ni at 1.96–2.08 Å, 1 Te at 1.96 Å
O ×4 at 0.0000 0.6585 0.8829; neighbours 3 Ni at 1.83–1.95 Å, 1 Li at 1.96 Å
O ×4 at 0.0000 0.0094 0.7019; neighbours 1 Li at 1.79 Å, 3 Ni at 1.84–1.95 Å
O ×4 at 0.0000 0.8220 0.4141; neighbours 1 Te at 1.91 Å, 1 Li at 1.96 Å, 2 Ni at 2.11 Å
O ×4 at 0.0000 0.5084 0.6501; neighbours 1 Li at 1.91 Å, 1 Te at 1.94 Å, 2 Ni at 2.07 Å
Volume 135.8 Å³ per formula unit, formation energy -20.34 eV per formula unit